Relaxed crystal structure (calculated, ±5 kJ/mol per atom)

YbCBi2
Space group P1 (No. 1), 32 atoms in the conventional cell
Cell: a = 6.936 Å, b = 10.539 Å, c = 10.992 Å, α = 82.45 °, β = 85.74 °, γ = 89.29 °
Yb ×1 at 0.7506 0.9204 0.6700; neighbours 3 C at 2.30–2.62 Å, 9 Bi at 3.10–4.09 Å, 3 Yb at 3.54–4.21 Å
Yb ×1 at 0.3363 0.2172 0.2156; neighbours 1 C at 2.49 Å, 8 Bi at 3.24–3.83 Å, 3 Yb at 3.61–4.01 Å
Yb ×1 at 0.9127 0.3551 0.4300; neighbours 3 C at 2.34–3.10 Å, 10 Bi at 3.23–4.12 Å, 3 Yb at 3.54–4.01 Å
Yb ×1 at 0.1334 0.8749 0.1701; neighbours 2 C at 2.54–3.07 Å, 8 Bi at 3.15–4.06 Å, 3 Yb at 3.85–3.99 Å
Yb ×1 at 0.2446 0.8308 0.6598; neighbours 2 C at 2.42–2.53 Å, 10 Bi at 3.30–4.08 Å, 2 Yb at 3.54–3.66 Å
Yb ×1 at 0.7105 0.3043 0.7380; neighbours 2 C at 2.32–2.43 Å, 8 Bi at 3.17–3.94 Å, 3 Yb at 3.54–4.21 Å
Yb ×1 at 0.0676 0.1865 0.9516; neighbours 2 C at 2.61–2.63 Å, 7 Bi at 3.15–4.14 Å, 3 Yb at 3.61–3.85 Å
Yb ×1 at 0.7211 0.6138 0.1982; neighbours 2 C at 2.41 Å, 8 Bi at 3.17–3.95 Å, 2 Yb at 3.78–3.96 Å
Bi ×1 at 0.9821 0.0505 0.3855; neighbours 3 Bi at 3.16–3.62 Å, 5 Yb at 3.30–4.08 Å
Bi ×1 at 0.0867 0.1336 0.6383; neighbours 1 C at 2.50 Å, 5 Bi at 3.16–3.66 Å, 5 Yb at 3.23–3.55 Å
Bi ×1 at 0.8084 0.2991 0.1602; neighbours 4 Bi at 3.06–3.62 Å, 5 Yb at 3.15–3.83 Å
Bi ×1 at 0.9642 0.6005 0.8277; neighbours 1 C at 2.42 Å, 4 Bi at 2.97–3.48 Å, 3 Yb at 3.39–3.91 Å
Bi ×1 at 0.5428 0.4561 0.9700; neighbours 4 Bi at 3.16–3.48 Å, 3 Yb at 3.32–3.66 Å
Bi ×1 at 0.1353 0.4948 0.1416; neighbours 4 Bi at 3.06–3.69 Å, 5 Yb at 3.17–4.14 Å
Bi ×1 at 0.5408 0.1122 0.4807; neighbours 1 C at 2.29 Å, 5 Yb at 3.13–3.94 Å, 4 Bi at 3.25–3.65 Å
Bi ×1 at 0.4767 0.7941 0.3931; neighbours 1 C at 2.39 Å, 4 Bi at 3.19–3.65 Å, 4 Yb at 3.30–4.08 Å
Bi ×1 at 0.6281 0.9867 0.1585; neighbours 2 C at 2.29–2.38 Å, 5 Bi at 3.19–3.65 Å, 5 Yb at 3.24–4.09 Å
Bi ×1 at 0.9638 0.9010 0.9100; neighbours 2 C at 2.29–2.37 Å, 4 Yb at 3.10–3.41 Å, 3 Bi at 3.41–3.66 Å
Bi ×1 at 0.4590 0.0648 0.8566; neighbours 3 C at 2.28–2.60 Å, 4 Yb at 3.15–3.87 Å, 3 Bi at 3.44–3.66 Å
Bi ×1 at 0.2214 0.4111 0.7177; neighbours 1 C at 2.29 Å, 4 Bi at 2.97–3.60 Å, 4 Yb at 3.38–4.06 Å
Bi ×1 at 0.4611 0.7494 0.9857; neighbours 2 C at 2.21–2.40 Å, 4 Bi at 3.16–3.69 Å, 4 Yb at 3.23–4.09 Å
Bi ×1 at 0.0506 0.6695 0.4484; neighbours 2 C at 2.28–2.33 Å, 2 Bi at 3.23–3.44 Å, 4 Yb at 3.41–3.81 Å
Bi ×1 at 0.4337 0.4281 0.4072; neighbours 3 C at 2.27–2.35 Å, 4 Yb at 3.36–3.69 Å, 4 Bi at 3.41–3.69 Å
Bi ×1 at 0.6268 0.6139 0.6298; neighbours 2 C at 2.35–2.42 Å, 5 Bi at 3.24–3.66 Å, 4 Yb at 3.38–4.12 Å
C ×1 at 0.9232 0.7315 0.6334; neighbours 3 Bi at 2.33–2.42 Å, 2 Yb at 2.37–2.53 Å
C ×1 at 0.1489 0.4677 0.5180; neighbours 3 Bi at 2.28–2.31 Å, 1 Yb at 2.37 Å
C ×1 at 0.6493 0.5960 0.4184; neighbours 3 Bi at 2.35–2.39 Å, 2 Yb at 2.42–3.10 Å
C ×1 at 0.7497 0.8165 0.0674; neighbours 3 Bi at 2.29–2.40 Å, 2 Yb at 2.41–3.07 Å
C ×1 at 0.6157 0.3044 0.5401; neighbours 2 Bi at 2.27 Å, 2 Yb at 2.32–2.34 Å
C ×1 at 0.8303 0.0921 0.8113; neighbours 3 Bi at 2.37–2.60 Å, 3 Yb at 2.43–2.63 Å
C ×1 at 0.4831 0.8638 0.8021; neighbours 2 Bi at 2.21–2.28 Å, 2 Yb at 2.30–2.42 Å
C ×1 at 0.3414 0.0597 0.0649; neighbours 2 Bi at 2.37 Å, 3 Yb at 2.49–2.61 Å
Volume 99.3 Å³ per formula unit, formation energy 135 kJ/mol

* * *

Relaxed crystal structures (±0.05 eV/atom)

CaBi3
Space group Pm-3m (No. 221), 4 atoms in the conventional cell
Cell: a = 4.931 Å
Ca ×1; neighbours 12 Bi at 3.49 Å
Bi ×3; neighbours 4 Ca at 3.49 Å, 8 Bi at 3.49 Å
Volume 119.9 Å³ per formula unit, formation energy -0.405 eV/atom
Same arrangement of atoms: Sr3Mg, IrPt3, AgAu3, Y3Al

Ca11Bi10
Space group Immm (No. 71), 84 atoms in the conventional cell
Cell: a = 12.052 Å, b = 12.301 Å, c = 17.710 Å
Ca ×8; neighbours 7 Bi at 3.24–3.61 Å, 8 Ca at 3.83–4.32 Å
Ca ×8; neighbours 7 Bi at 3.20–3.67 Å, 8 Ca at 3.81–4.32 Å
Ca ×8; neighbours 7 Bi at 2.99–3.82 Å, 6 Ca at 3.91–4.05 Å
Ca ×4; neighbours 9 Bi at 3.55–3.76 Å, 8 Ca at 4.03–4.33 Å
Ca ×8; neighbours 7 Bi at 3.24–3.44 Å, 6 Ca at 3.64–4.33 Å
Ca ×8; neighbours 7 Bi at 3.23–3.60 Å, 6 Ca at 3.68–4.19 Å
Bi ×4; neighbours 8 Ca at 2.99–3.55 Å
Bi ×4; neighbours 8 Ca at 3.01–3.58 Å
Bi ×4; neighbours 9 Ca at 3.21–3.76 Å
Bi ×8; neighbours 4 Bi at 3.00–3.42 Å, 7 Ca at 3.44–3.62 Å
Bi ×4; neighbours 8 Ca at 3.20–3.26 Å
Bi ×16; neighbours 2 Bi at 3.13–3.32 Å, 8 Ca at 3.24–3.82 Å
Volume 656.4 Å³ per formula unit, formation energy -0.919 eV/atom

CaBi2
Space group Cmcm (No. 63), 12 atoms in the conventional cell
Cell: a = 4.721 Å, b = 17.091 Å, c = 4.509 Å
Ca ×4; neighbours 10 Bi at 3.32–3.69 Å, 2 Ca at 4.12 Å
Bi ×4; neighbours 2 Bi at 3.17 Å, 6 Ca at 3.32–3.69 Å
Bi ×4; neighbours 4 Bi at 3.27 Å, 4 Ca at 3.39–3.49 Å
Volume 90.9 Å³ per formula unit, formation energy -0.597 eV/atom

Ca2Bi7
Space group C2/m (No. 12), 18 atoms in the conventional cell
Cell: a = 14.306 Å, b = 4.879 Å, c = 10.696 Å, β = 131.76 °
Ca ×4; neighbours 10 Bi at 3.21–3.60 Å, 3 Ca at 3.85–4.17 Å
Bi ×4; neighbours 8 Bi at 3.23–3.70 Å, 2 Ca at 3.59 Å
Bi ×4; neighbours 6 Bi at 3.25–3.65 Å, 3 Ca at 3.42–3.48 Å
Bi ×4; neighbours 6 Bi at 3.25–3.70 Å, 3 Ca at 3.42–3.49 Å
Bi ×2; neighbours 4 Ca at 3.21 Å, 4 Bi at 3.44 Å
Volume 278.5 Å³ per formula unit, formation energy -0.293 eV/atom

Ca9Cd4Bi9
Space group Pbam (No. 55), 44 atoms in the conventional cell
Cell: a = 12.653 Å, b = 22.423 Å, c = 4.716 Å
Ca ×4; neighbours 6 Bi at 3.26–3.99 Å, 4 Cd at 3.34–3.53 Å, 5 Ca at 3.92–4.25 Å
Ca ×4; neighbours 6 Bi at 3.20–3.91 Å, 2 Cd at 3.30 Å, 5 Ca at 3.96–4.33 Å
Ca ×2; neighbours 6 Bi at 3.27–3.31 Å, 2 Cd at 3.56 Å, 6 Ca at 4.20–4.32 Å
Ca ×4; neighbours 6 Bi at 3.25–3.48 Å, 2 Cd at 3.33–3.77 Å, 5 Ca at 4.20–4.33 Å
Ca ×4; neighbours 6 Bi at 3.26–3.57 Å, 2 Cd at 3.82 Å, 5 Ca at 3.92–4.33 Å
Cd ×4; neighbours 4 Bi at 2.87–3.11 Å, 6 Ca at 3.30–3.56 Å
Cd ×4; neighbours 4 Bi at 2.87–3.00 Å, 5 Ca at 3.34–3.82 Å
Bi ×4; neighbours 2 Cd at 2.87–3.00 Å, 6 Ca at 3.26–3.41 Å
Bi ×4; neighbours 1 Cd at 2.94 Å, 6 Ca at 3.26–3.27 Å
Bi ×4; neighbours 2 Cd at 2.87 Å, 6 Ca at 3.20–3.99 Å
Bi ×4; neighbours 2 Cd at 2.91 Å, 6 Ca at 3.31–3.91 Å
Bi ×2; neighbours 2 Cd at 3.11 Å, 6 Ca at 3.20–3.48 Å
Volume 669.1 Å³ per formula unit, formation energy -0.778 eV/atom

CaPbBi3WClO8
Space group P1 (No. 1), 15 atoms in the conventional cell
Cell: a = 3.764 Å, b = 3.905 Å, c = 17.648 Å, α = 91.75 °, β = 90.75 °, γ = 90.02 °
Ca ×1; neighbours 3 O at 2.33 Å, 2 Cl at 2.83 Å
Bi ×1; neighbours 2 O at 2.23 Å
Bi ×1; neighbours 3 O at 2.06–2.23 Å
Bi ×1; neighbours 4 O at 2.18–2.21 Å
Pb ×1; neighbours 8 O at 2.38–3.02 Å
W ×1; neighbours 6 O at 1.78–2.12 Å
Cl ×1; neighbours 2 Ca at 2.83 Å
O ×1; neighbours 1 W at 2.07 Å, 2 Bi at 2.23 Å
O ×1; neighbours 2 W at 1.80–2.12 Å
O ×1; neighbours 2 W at 1.81–1.99 Å
O ×1; neighbours 1 W at 1.78 Å, 4 Pb at 2.83–3.02 Å
O ×1; neighbours 2 Bi at 2.21 Å, 2 Pb at 2.38–2.40 Å
O ×1; neighbours 2 Bi at 2.18 Å, 2 Pb at 2.38–2.42 Å
O ×1; neighbours 1 Bi at 2.06 Å, 2 Ca at 2.33 Å
O ×1; neighbours 2 Bi at 2.22 Å, 1 Ca at 2.33 Å
Volume 259.3 Å³ per formula unit, formation energy -1.621 eV/atom